Crystal structure (calculated, from a machine-learned potential, ±0.05 eV per atom)

Pd6P
Space group Cm (No. 8), 14 atoms in the conventional cell
Cell: a = 9.405 Å, b = 2.868 Å, c = 7.594 Å, β = 94.47 °
P ×2; neighbours 8 Pd at 2.30–2.98 Å
Pd ×2; neighbours 2 P at 2.32 Å, 10 Pd at 2.67–2.99 Å
Pd ×2; neighbours 2 P at 2.35 Å, 11 Pd at 2.77–2.99 Å
Pd ×2; neighbours 1 P at 2.30 Å, 11 Pd at 2.59–3.13 Å
Pd ×2; neighbours 11 Pd at 2.59–2.87 Å
Pd ×2; neighbours 3 P at 2.33–2.98 Å, 11 Pd at 2.78–3.13 Å
Pd ×2; neighbours 12 Pd at 2.76–3.04 Å
Volume 102.1 Å³ per formula unit, formation energy -1.32 eV per formula unit